NiCl2O2 polymorphs (computed, from a machine-learned potential, ±0.8 kcal/mol)

1) P-1, 114.2 Å³ per formula unit, relative energy 0.0 kcal/mol
   Ni: 4 Cl at 2.19 Å
   Ni: 2 O at 2.30 Å, 4 Cl at 2.31 Å
   Cl: 2 Ni at 2.19–2.31 Å
   Cl: 2 Ni at 2.19–2.31 Å
   O: 1 O at 1.20 Å
   O: 1 O at 1.20 Å, 1 Ni at 2.30 Å
2) P-1, 104.3 Å³ per formula unit, relative energy 0.1 kcal/mol
   Ni: 4 Cl at 2.31 Å
   Cl: 2 Ni at 2.31 Å
   O: 1 O at 1.21 Å
3) P2/m, 105.6 Å³ per formula unit, relative energy 0.3 kcal/mol
   Ni: 4 Cl at 2.19 Å
   Cl: 2 Ni at 2.19 Å
   O: 1 O at 1.21 Å